Lowest-energy products of mixtures of solids, 0 K (calculated)

TiI4 + KI: no products of lower energy found
SrTe + PdTe: no products of lower energy found
CO2 + CeO2: no products of lower energy found